# Crystal structure (computed, ±3 kJ/mol per atom)

### Li4CoMn3O8
Space group P-1 (No. 2), 16 atoms in the conventional cell
Cell: a = 4.948 Å, b = 5.689 Å, c = 5.937 Å, α = 61.49 °, β = 78.12 °, γ = 73.35 °
Li ×2 at 0.4753 0.7386 0.7780; neighbours 5 O at 2.02–2.10 Å
Li ×1 at 0.0000 0.0000 0.5000; neighbours 6 O at 2.07–2.16 Å
Li ×1 at 0.0000 0.5000 0.0000; neighbours 6 O at 2.07–2.19 Å
Mn ×2 at 0.4996 0.2452 0.7567; neighbours 6 O at 1.90–2.25 Å, 1 Mn at 2.82 Å
Mn ×1 at 0.0000 0.5000 0.5000; neighbours 6 O at 1.92–2.22 Å, 2 Mn at 2.82 Å
Co ×1 at 0.0000 0.0000 0.0000; neighbours 6 O at 1.93–1.96 Å
O ×2 at 0.2474 0.1026 0.1339; neighbours 2 Mn at 1.90–2.22 Å, 1 Co at 1.93 Å, 3 Li at 2.08–2.16 Å
O ×2 at 0.7474 0.3573 0.8761; neighbours 2 Mn at 1.91–2.22 Å, 1 Co at 1.93 Å, 3 Li at 2.02–2.07 Å
O ×2 at 0.2497 0.6025 0.6285; neighbours 3 Mn at 1.92–2.25 Å, 3 Li at 2.05–2.19 Å
O ×2 at 0.7771 0.8733 0.3335; neighbours 2 Mn at 1.95 Å, 1 Co at 1.96 Å, 2 Li at 2.06 Å
Volume 140.2 Å³ per formula unit, formation energy -3193 kJ/mol

---

# Crystal structure (±0.03 eV/atom)

### Li5Co2Mn5O12
Space group C2 (No. 5), 48 atoms in the conventional cell
Cell: a = 5.118 Å, b = 8.842 Å, c = 9.672 Å, β = 100.67 °
Li ×4 at 0.7519 0.9199 0.7578
Li ×4 at 0.7374 0.0817 0.2461
Li ×2 at 0.5000 0.5763 0.0000
Mn ×4 at 0.7362 0.7459 0.2434
Mn ×2 at 0.5000 0.4279 0.5000
Mn ×2 at 0.5000 0.9165 0.0000
Mn ×2 at 0.5000 0.0850 0.5000
Co ×2 at 0.5000 0.2419 0.0000
Co ×2 at 0.5000 0.7557 0.5000
O ×4 at 0.8426 0.9001 0.1224
O ×4 at 0.6101 0.9288 0.3839
O ×4 at 0.5845 0.2423 0.3704
O ×4 at 0.6040 0.7602 0.8784
O ×4 at 0.8882 0.1000 0.6358
O ×4 at 0.6227 0.0683 0.8882
Volume 215.1 Å³ per formula unit, formation energy -2.005 eV/atom